Crystal structures (computed, from a machine-learned potential, ±1.2 kcal/mol per atom)

MgCd2CuP2O8
Space group P1 (No. 1), 14 atoms in the conventional cell
Cell: a = 5.162 Å, b = 5.387 Å, c = 6.908 Å, α = 73.56 °, β = 78.98 °, γ = 79.77 °
Mg ×1 at 0.8883 0.4185 0.9747
Cd ×1 at 0.2311 0.1992 0.3734
Cd ×1 at 0.8014 0.8778 0.5984
Cu ×1 at 0.0722 0.8933 0.0296
P ×1 at 0.5947 0.6675 0.2231
P ×1 at 0.3779 0.3420 0.7904
O ×1 at 0.5755 0.8452 0.3642
O ×1 at 0.4300 0.1543 0.6519
O ×1 at 0.7377 0.7957 0.0041
O ×1 at 0.2504 0.1947 0.0111
O ×1 at 0.6311 0.4416 0.7990
O ×1 at 0.7722 0.4009 0.2763
O ×1 at 0.1536 0.5631 0.7286
O ×1 at 0.3172 0.6110 0.2122
Volume 179.3 Å³ per formula unit, formation energy -645 kcal/mol

S
Space group P1 (No. 1), 18 atoms in the conventional cell
Cell: a = 5.317 Å, b = 10.097 Å, c = 10.371 Å, α = 64.36 °, β = 82.57 °, γ = 80.41 °
S ×1 at 0.2977 0.2411 0.4370
S ×1 at 0.2174 0.8636 0.0322
S ×1 at 0.3660 0.1984 0.8430
S ×1 at 0.5350 0.0115 0.1652
S ×1 at 0.5317 0.8134 0.1499
S ×1 at 0.1479 0.4056 0.2491
S ×1 at 0.7401 0.8815 0.5048
S ×1 at 0.5367 0.3296 0.2528
S ×1 at 0.8721 0.4416 0.9330
S ×1 at 0.9110 0.4465 0.6060
S ×1 at 0.3397 0.0051 0.8267
S ×1 at 0.9487 0.9300 0.6296
S ×1 at 0.1088 0.6025 0.8923
S ×1 at 0.1791 0.5935 0.5332
S ×1 at 0.6811 0.1389 0.9639
S ×1 at 0.6820 0.5120 0.7511
S ×1 at 0.8556 0.7935 0.8401
S ×1 at 0.0073 0.7916 0.3902
Volume 27.4 Å³ per formula unit, formation energy 3 kcal/mol

ZrOs
Space group Pm-3m (No. 221), 2 atoms in the conventional cell
Cell: a = 3.257 Å
Zr ×1 at 0.0000 0.0000 0.0000
Os ×1 at 0.5000 0.5000 0.5000
Volume 34.6 Å³ per formula unit, formation energy -26 kcal/mol

TaRuBi
Space group F-43m (No. 216), 12 atoms in the conventional cell
Cell: a = 6.358 Å
Ta ×4 at 0.2500 0.2500 0.7500
Bi ×4 at 0.0000 0.0000 0.0000
Ru ×4 at 0.0000 0.5000 0.0000
Volume 64.2 Å³ per formula unit, formation energy 44 kcal/mol

RbNO3
Space group P3_1 (No. 144), 45 atoms in the conventional cell
Cell: a = 10.303 Å, c = 7.294 Å
Rb ×3 at 0.7810 0.8829 0.2831
Rb ×3 at 0.4258 0.5415 0.6648
Rb ×3 at 0.4462 0.2209 0.3102
N ×3 at 0.7942 0.9070 0.7572
N ×3 at 0.4425 0.5715 0.1912
N ×3 at 0.4638 0.2029 0.8382
O ×3 at 0.0475 0.8042 0.2278
O ×3 at 0.2291 0.9671 0.0571
O ×3 at 0.9982 0.8901 0.9840
O ×3 at 0.7906 0.3567 0.2729
O ×3 at 0.7211 0.1261 0.2107
O ×3 at 0.8801 0.3050 0.0337
O ×3 at 0.3287 0.7737 0.6269
O ×3 at 0.5627 0.9177 0.5598
O ×3 at 0.3894 0.9176 0.3895
Volume 74.5 Å³ per formula unit, formation energy -122 kcal/mol

Sr2SmSbO6
Space group Pn-3 (No. 201), 40 atoms in the conventional cell, origin choice 2
Cell: a = 8.322 Å
Sr ×2 at 0.2500 0.2500 0.2500
Sr ×6 at 0.7500 0.7500 0.2500
Sm ×4 at 0.0000 0.0000 0.0000
Sb ×4 at 0.5000 0.5000 0.5000
O ×24 at 0.9682 0.0376 0.2675
Volume 144.1 Å³ per formula unit, formation energy -682 kcal/mol

---

Crystal structures (±0.7 kcal/mol per atom)

LiFe8O12F4
Space group C2/m (No. 12), 50 atoms in the conventional cell
Cell: a = 14.539 Å, b = 5.832 Å, c = 6.171 Å, β = 91.44 °
Li ×2; neighbours 2 F at 1.78 Å, 4 O at 2.12 Å
Fe ×8; neighbours 4 O at 1.80–1.90 Å, 2 F at 2.08–2.11 Å
Fe ×4; neighbours 5 O at 1.90–1.98 Å
Fe ×4; neighbours 4 O at 1.91–1.98 Å, 2 F at 1.95–2.36 Å
O ×4; neighbours 3 Fe at 1.90 Å
O ×8; neighbours 3 Fe at 1.84–1.97 Å
O ×8; neighbours 3 Fe at 1.88–1.98 Å, 1 Li at 2.12 Å
O ×4; neighbours 2 Fe at 1.80 Å
F ×4; neighbours 1 Li at 1.78 Å, 3 Fe at 2.11–2.36 Å
F ×4; neighbours 3 Fe at 1.95–2.08 Å
Volume 261.6 Å³ per formula unit, formation energy -986 kcal/mol

TaP4S6Cl5
Space group P-1 (No. 2), 32 atoms in the conventional cell
Cell: a = 6.704 Å, b = 10.911 Å, c = 11.222 Å, α = 101.07 °, β = 95.70 °, γ = 103.49 °
Ta ×2; neighbours 5 Cl at 2.28–2.35 Å, 1 S at 2.69 Å
P ×2; neighbours 4 S at 1.99–2.07 Å
P ×2; neighbours 2 S at 2.11–2.13 Å, 1 P at 2.30 Å
P ×2; neighbours 2 S at 2.13 Å, 1 P at 2.30 Å
P ×2; neighbours 3 S at 2.10–2.15 Å
S ×2; neighbours 2 P at 2.07–2.15 Å
S ×2; neighbours 2 P at 2.10 Å
S ×2; neighbours 2 P at 2.07–2.13 Å
S ×2; neighbours 2 P at 2.07–2.13 Å
S ×2; neighbours 1 P at 1.99 Å, 1 Ta at 2.69 Å
S ×2; neighbours 2 P at 2.11–2.13 Å
Cl ×2; neighbours 1 Ta at 2.30 Å
Cl ×2; neighbours 1 Ta at 2.28 Å
Cl ×2; neighbours 1 Ta at 2.33 Å
Cl ×2; neighbours 1 Ta at 2.35 Å
Cl ×2; neighbours 1 Ta at 2.31 Å
Volume 387.2 Å³ per formula unit, formation energy -259 kcal/mol